# Crystal structure (computed, ±1.2 kcal/mol per atom)

Ca3Re2N4
Space group Pnma (No. 62), 36 atoms in the conventional cell
Cell: a = 5.855 Å, b = 10.382 Å, c = 8.675 Å
Ca ×4 at 0.3483 0.7500 0.1893; neighbours 5 N at 2.43–3.13 Å
Ca ×8 at 0.5382 0.4028 0.1494; neighbours 6 N at 2.34–2.94 Å
Re ×8 at 0.5378 0.1229 0.4956; neighbours 4 N at 1.95–2.12 Å, 2 Re at 2.59–2.64 Å
N ×8 at 0.7277 0.9677 0.4217; neighbours 2 Re at 1.95–2.06 Å, 4 Ca at 2.34–2.94 Å
N ×4 at 0.3839 0.2500 0.3641; neighbours 2 Re at 1.96 Å, 5 Ca at 2.57–3.13 Å
N ×4 at 0.8178 0.2500 0.5228; neighbours 2 Re at 2.12 Å, 4 Ca at 2.43–2.68 Å
Volume 131.8 Å³ per formula unit, formation energy -101 kcal/mol


# Polymorphs of CaReN2 (±3 kJ/mol)

A) R-3m, 45.2 Å³ per formula unit, relative energy 0.0 kJ/mol
   Ca: 6 N at 2.37 Å
   Re: 6 N at 2.13 Å
   N: 3 Re at 2.13 Å, 3 Ca at 2.37 Å

B) P-1, 53.2 Å³ per formula unit, relative energy 32.7 kJ/mol
   Ca: 5 to 7 N at 2.18–3.18 Å
   Re: 4 to 5 N at 1.88–2.29 Å, 1 to 2 Re at 2.58–2.81 Å
   N: 2 to 3 Re at 1.88–2.29 Å, 2 to 4 Ca at 2.18–3.18 Å